## Crystal structures (calculated, ±0.05 eV/atom)

### Na4Mg3SiGeS5O24
Space group P1 (No. 1), 114 atoms in the conventional cell
Cell: a = 8.540 Å, b = 8.556 Å, c = 21.847 Å, α = 88.92 °, β = 89.79 °, γ = 60.18 °
Na: neighbours 5 to 9 O at 2.15–3.05 Å
Mg: neighbours 6 O at 1.89–2.21 Å
Si: neighbours 4 O at 1.57–1.70 Å
Ge: neighbours 5 to 6 O at 1.73–2.18 Å
S: neighbours 4 O at 1.44–1.55 Å
O: neighbours 0 to 1 S at 1.44–1.55 Å, 0 to 1 Mg at 1.89–2.21 Å, 0 to 3 Na at 2.15–3.05 Å, 0 to 1 Si at 1.57–1.70 Å, 0 to 1 Ge at 1.73–2.18 Å
Volume 461.6 Å³ per formula unit, formation energy -2.157 eV/atom

### Sc3Fe20Ga16
Space group Cm (No. 8), 78 atoms in the conventional cell
Cell: a = 11.951 Å, b = 4.984 Å, c = 18.829 Å, β = 107.76 °
Sc ×2 at 0.5026 0.5000 0.0052; neighbours 6 Ga at 2.78–2.95 Å, 14 Fe at 3.06–3.33 Å
Sc ×2 at 0.3342 0.0000 0.6628; neighbours 8 Ga at 2.76–2.92 Å, 12 Fe at 3.16–3.30 Å
Sc ×2 at 0.1695 0.5000 0.3349; neighbours 6 Ga at 2.81–2.95 Å, 14 Fe at 3.06–3.28 Å
Ga ×2 at 0.5597 0.0000 0.7801; neighbours 6 Fe at 2.54–2.57 Å, 3 Ga at 2.73–2.86 Å, 1 Sc at 2.92 Å
Ga ×2 at 0.3896 0.5000 0.4448; neighbours 8 Fe at 2.57–2.70 Å, 1 Ga at 2.71 Å, 1 Sc at 2.81 Å
Ga ×2 at 0.2251 0.0000 0.1124; neighbours 8 Fe at 2.57–2.70 Å, 1 Ga at 2.72 Å, 1 Sc at 2.81 Å
Ga ×2 at 0.7747 0.0000 0.8860; neighbours 6 Fe at 2.54–2.56 Å, 3 Ga at 2.73–2.88 Å, 1 Sc at 2.95 Å
Ga ×2 at 0.6014 0.5000 0.5521; neighbours 6 Fe at 2.54–2.56 Å, 3 Ga at 2.71–2.86 Å, 1 Sc at 2.92 Å
Ga ×2 at 0.4382 0.0000 0.2191; neighbours 6 Fe at 2.54–2.56 Å, 3 Ga at 2.72–2.89 Å, 1 Sc at 2.95 Å
Ga ×2 at 0.6070 0.5000 0.8915; neighbours 6 Fe at 2.54–2.58 Å, 1 Sc at 2.79 Å, 1 Ga at 2.98 Å
Ga ×2 at 0.4396 0.0000 0.5511; neighbours 7 Fe at 2.56–2.73 Å, 1 Ga at 2.76 Å, 1 Sc at 2.76 Å
Ga ×2 at 0.2724 0.5000 0.2192; neighbours 7 Fe at 2.54–2.73 Å, 1 Ga at 2.75 Å, 1 Sc at 2.81 Å
Ga ×2 at 0.7246 0.5000 0.7731; neighbours 6 Fe at 2.55–2.58 Å, 1 Sc at 2.77 Å, 1 Ga at 2.98 Å
Ga ×2 at 0.5485 0.0000 0.4415; neighbours 7 Fe at 2.54–2.73 Å, 1 Ga at 2.76 Å, 1 Sc at 2.81 Å
Ga ×2 at 0.3827 0.5000 0.1107; neighbours 7 Fe at 2.54–2.72 Å, 1 Ga at 2.75 Å, 1 Sc at 2.78 Å
Ga ×2 at 0.8882 0.5000 0.9432; neighbours 7 Fe at 2.50–3.27 Å, 2 Ga at 2.88 Å, 2 Sc at 2.91 Å
Ga ×2 at 0.7122 0.0000 0.6069; neighbours 6 Fe at 2.51–2.54 Å, 3 Ga at 2.86–3.03 Å, 2 Sc at 2.92 Å
Ga ×2 at 0.5521 0.5000 0.2761; neighbours 7 Fe at 2.49–3.27 Å, 2 Ga at 2.89 Å, 2 Sc at 2.91 Å
Ga ×2 at 0.4502 0.5000 0.7257; neighbours 6 Fe at 2.52–2.54 Å, 3 Ga at 2.86–3.03 Å, 2 Sc at 2.92 Å
Fe ×4 at 0.9163 0.2511 0.8332; neighbours 4 Fe at 2.48–2.50 Å, 6 Ga at 2.52–2.56 Å, 2 Sc at 3.30–3.33 Å
Fe ×4 at 0.7450 0.7498 0.4987; neighbours 5 Fe at 2.41–2.49 Å, 5 Ga at 2.52–2.59 Å, 2 Sc at 3.19 Å
Fe ×4 at 0.5801 0.2512 0.1661; neighbours 5 Fe at 2.42–2.51 Å, 5 Ga at 2.52–2.59 Å, 2 Sc at 3.14–3.28 Å
Fe ×4 at 0.7504 0.2499 0.9986; neighbours 5 Fe at 2.43–2.50 Å, 5 Ga at 2.53–2.57 Å, 2 Sc at 3.23–3.25 Å
Fe ×4 at 0.5799 0.7510 0.6654; neighbours 4 Fe at 2.46–2.50 Å, 6 Ga at 2.51–2.60 Å, 2 Sc at 3.17–3.30 Å
Fe ×4 at 0.4140 0.2511 0.3309; neighbours 5 Fe at 2.42–2.51 Å, 5 Ga at 2.52–2.58 Å, 2 Sc at 3.20–3.28 Å
Fe ×2 at 0.3089 0.0000 0.4043; neighbours 6 Fe at 2.47–2.71 Å, 5 Ga at 2.70–3.27 Å, 2 Sc at 3.06 Å
Fe ×2 at 0.1442 0.5000 0.0721; neighbours 6 Fe at 2.47–2.73 Å, 5 Ga at 2.70–3.27 Å, 2 Sc at 3.06 Å
Fe ×2 at 0.7505 0.0000 0.7473; neighbours 4 Fe at 2.48 Å, 6 Ga at 2.54–2.58 Å, 2 Sc at 3.27 Å
Fe ×2 at 0.5873 0.5000 0.4135; neighbours 5 Fe at 2.41–2.71 Å, 5 Ga at 2.49–2.62 Å, 2 Sc at 3.20 Å
Fe ×2 at 0.4226 0.0000 0.0808; neighbours 5 Fe at 2.42–2.70 Å, 5 Ga at 2.50–2.63 Å, 2 Sc at 3.16 Å
Fe ×2 at 0.5835 0.0000 0.9201; neighbours 5 Fe at 2.43–2.73 Å, 5 Ga at 2.50–2.58 Å, 2 Sc at 3.26 Å
Fe ×2 at 0.4110 0.5000 0.5854; neighbours 4 Fe at 2.46–2.49 Å, 6 Ga at 2.53–2.62 Å, 2 Sc at 3.16 Å
Fe ×2 at 0.2478 0.0000 0.2542; neighbours 5 Fe at 2.42–2.69 Å, 5 Ga at 2.50–2.62 Å, 2 Sc at 3.20 Å
Volume 534.0 Å³ per formula unit, formation energy -0.262 eV/atom


Cs2KAsBr6
Space group Fm-3m (No. 225), 40 atoms in the conventional cell
Cell: a = 11.311 Å
Cs ×8 at 0.7500 0.7500 0.2500; neighbours 12 Br at 4.00 Å
K ×4 at 0.0000 0.0000 0.0000; neighbours 6 Br at 3.04 Å
As ×4 at 0.5000 0.0000 0.0000; neighbours 6 Br at 2.61 Å
Br ×24 at 0.7311 0.0000 0.0000; neighbours 1 As at 2.61 Å, 1 K at 3.04 Å, 4 Cs at 4.00 Å
Volume 361.8 Å³ per formula unit, formation energy −1.406 eV/atom

Mo2Te15Br12O2
Space group P1 (No. 1), 31 atoms in the conventional cell
Cell: a = 8.023 Å, b = 8.151 Å, c = 14.932 Å, α = 95.14 °, β = 97.78 °, γ = 104.27 °
Te ×1 at 0.6962 0.6288 0.1570; neighbours 3 Te at 2.81–2.85 Å
Te ×1 at 0.1954 0.6263 0.1564; neighbours 3 Te at 2.81–2.85 Å
Te ×1 at 0.3127 0.4036 0.8551; neighbours 3 Te at 2.82–2.94 Å
Te ×1 at 0.8144 0.3998 0.8527; neighbours 3 Te at 2.81–2.93 Å
Te ×1 at 0.9467 0.7437 0.0449; neighbours 2 Te at 2.83 Å, 2 Br at 3.07 Å
Te ×1 at 0.4434 0.7357 0.0403; neighbours 2 Te at 2.85 Å, 2 Br at 3.08 Å
Te ×1 at 0.0566 0.2736 0.9614; neighbours 2 Te at 2.81 Å, 2 Br at 2.97–3.00 Å
Te ×1 at 0.5598 0.2730 0.9673; neighbours 2 Br at 2.81 Å, 2 Te at 2.89 Å
Te ×1 at 0.7910 0.8878 0.3063; neighbours 2 Te at 2.70–2.81 Å
Te ×1 at 0.3064 0.8827 0.3063; neighbours 2 Te at 2.70–2.81 Å
Te ×1 at 0.2094 0.1469 0.6927; neighbours 3 Te at 2.80–2.94 Å
Te ×1 at 0.7083 0.1438 0.6912; neighbours 3 Te at 2.80–2.93 Å
Te ×1 at 0.0850 0.0720 0.2573; neighbours 2 Te at 2.70 Å
Te ×1 at 0.4247 0.9457 0.7569; neighbours 2 Te at 2.80 Å
Te ×1 at 0.9253 0.9448 0.7573; neighbours 2 Te at 2.80 Å
Mo ×1 at 0.5449 0.4900 0.4965; neighbours 2 O at 1.69–2.31 Å, 4 Br at 2.48–2.54 Å
Mo ×1 at 0.0450 0.4871 0.4959; neighbours 2 O at 1.69–2.33 Å, 4 Br at 2.46–2.54 Å
Br ×1 at 0.9390 0.4516 0.3289; neighbours 1 Mo at 2.49 Å
Br ×1 at 0.4523 0.4673 0.3273; neighbours 1 Mo at 2.51 Å
Br ×1 at 0.0444 0.5090 0.6667; neighbours 1 Mo at 2.54 Å
Br ×1 at 0.5434 0.5123 0.6672; neighbours 1 Mo at 2.54 Å
Br ×1 at 0.0744 0.7969 0.5093; neighbours 1 Mo at 2.46 Å
Br ×1 at 0.5725 0.8013 0.5080; neighbours 1 Mo at 2.48 Å
Br ×1 at 0.9105 0.1724 0.4931; neighbours 1 Mo at 2.52 Å
Br ×1 at 0.4160 0.1751 0.4908; neighbours 1 Mo at 2.51 Å
Br ×1 at 0.1715 0.8065 0.8933; neighbours 2 Te at 3.08 Å
Br ×1 at 0.6764 0.8016 0.8929; neighbours 2 Te at 3.07 Å
Br ×1 at 0.8118 0.1880 0.0928; neighbours 2 Te at 2.82–2.97 Å
Br ×1 at 0.3323 0.1939 0.0940; neighbours 2 Te at 2.81–3.00 Å
O ×1 at 0.2551 0.4848 0.4958; neighbours 2 Mo at 1.69–2.31 Å
O ×1 at 0.7550 0.4880 0.4983; neighbours 2 Mo at 1.69–2.33 Å
Volume 929.9 Å³ per formula unit, formation energy −0.400 eV/atom

VRh
Space group P4/mmm (No. 123), 2 atoms in the conventional cell
Cell: a = 2.730 Å, c = 3.613 Å
V ×1 at 0.0000 0.0000 0.5000; neighbours 8 Rh at 2.64 Å, 6 V at 2.73–3.61 Å
Rh ×1 at 0.5000 0.5000 0.0000; neighbours 8 V at 2.64 Å, 4 Rh at 2.73 Å
Volume 26.9 Å³ per formula unit, formation energy −0.402 eV/atom

BaSi6N8
Space group Imm2 (No. 44), 30 atoms in the conventional cell
Cell: a = 7.907 Å, b = 9.322 Å, c = 4.823 Å
Ba ×2 at 0.5000 0.5000 0.6682; neighbours 14 N at 2.78–3.61 Å
Si ×8 at 0.7983 0.6607 0.1519; neighbours 4 N at 1.66–1.76 Å
Si ×4 at 0.0000 0.3721 0.6462; neighbours 3 N at 1.74 Å, 1 Si at 2.38 Å
N ×4 at 0.0000 0.6825 0.3011; neighbours 3 Si at 1.74–1.76 Å, 1 Ba at 3.03 Å
N ×8 at 0.1803 0.7004 0.7993; neighbours 3 Si at 1.74 Å, 2 Ba at 3.21–3.61 Å
N ×4 at 0.7138 0.5000 0.2107; neighbours 2 Si at 1.66 Å, 2 Ba at 2.78–3.11 Å
Volume 177.7 Å³ per formula unit, formation energy −1.283 eV/atom